## Crystal structures (calculated, ±1.2 kcal/mol per atom)

### LiH7S4O16
Space group P1 (No. 1), 28 atoms in the conventional cell
Cell: a = 4.863 Å, b = 7.276 Å, c = 8.253 Å, α = 82.90 °, β = 85.93 °, γ = 80.89 °
Li ×1 at 0.5022 0.5025 0.5113; neighbours 6 O at 2.02–2.21 Å
H ×1 at 0.8136 0.0754 0.8343; neighbours 1 O at 1.00 Å
H ×1 at 0.1783 0.9118 0.1571; neighbours 1 O at 0.99 Å
H ×1 at 0.0887 0.5875 0.7679; neighbours 1 O at 0.98 Å
H ×1 at 0.9022 0.4245 0.2306; neighbours 1 O at 0.99 Å
H ×1 at 0.6162 0.9781 0.3340; neighbours 1 O at 0.99 Å
H ×1 at 0.3799 0.0141 0.6717; neighbours 1 O at 1.00 Å
H ×1 at 0.4773 0.4720 0.0042; neighbours 1 O at 1.04 Å
S ×1 at 0.9599 0.7601 0.3420; neighbours 4 O at 1.42–1.54 Å
S ×1 at 0.0395 0.2353 0.6587; neighbours 4 O at 1.42–1.54 Å
S ×1 at 0.6854 0.7251 0.8257; neighbours 4 O at 1.44–1.56 Å
S ×1 at 0.3005 0.2737 0.1819; neighbours 4 O at 1.42–1.54 Å
O ×1 at 0.1952 0.7218 0.4397; neighbours 1 S at 1.42 Å, 1 Li at 2.06 Å
O ×1 at 0.8086 0.2771 0.5569; neighbours 1 S at 1.42 Å, 1 Li at 2.05 Å
O ×1 at 0.0097 0.7025 0.8164; neighbours 1 H at 0.98 Å, 1 S at 1.56 Å
O ×1 at 0.9804 0.3076 0.1825; neighbours 1 H at 0.99 Å, 1 S at 1.54 Å
O ×1 at 0.6036 0.9291 0.8072; neighbours 1 S at 1.47 Å
O ×1 at 0.3764 0.0724 0.1972; neighbours 1 S at 1.44 Å
O ×1 at 0.7965 0.6140 0.3336; neighbours 1 S at 1.43 Å, 1 Li at 2.15 Å
O ×1 at 0.1998 0.3815 0.6729; neighbours 1 S at 1.44 Å, 1 Li at 2.13 Å
O ×1 at 0.6015 0.6358 0.6953; neighbours 1 S at 1.44 Å, 1 Li at 2.02 Å
O ×1 at 0.3934 0.3701 0.3027; neighbours 1 S at 1.42 Å, 1 Li at 2.21 Å
O ×1 at 0.7753 0.9304 0.4041; neighbours 1 H at 0.99 Å, 1 S at 1.53 Å
O ×1 at 0.2284 0.0679 0.5953; neighbours 1 H at 1.00 Å, 1 S at 1.53 Å
O ×1 at 0.5980 0.6440 0.9874; neighbours 1 S at 1.45 Å
O ×1 at 0.3994 0.3463 0.0119; neighbours 1 H at 1.04 Å, 1 S at 1.51 Å
O ×1 at 0.0435 0.8223 0.1625; neighbours 1 H at 0.99 Å, 1 S at 1.54 Å
O ×1 at 0.9467 0.1673 0.8349; neighbours 1 H at 1.00 Å, 1 S at 1.54 Å
Volume 285.7 Å³ per formula unit, formation energy -905 kcal/mol

### Li3H18SbS4O9
Space group P2_13 (No. 198), 140 atoms in the conventional cell
Cell: a = 11.306 Å
Li ×4 at 0.0466 0.5466 0.9534; neighbours 6 O at 2.12–2.14 Å
Li ×4 at 0.0893 0.9107 0.4107; neighbours 3 O at 2.00 Å, 3 S at 2.87 Å
Li ×4 at 0.1972 0.6972 0.8028; neighbours 6 O at 2.05–2.19 Å
Sb ×4 at 0.0494 0.0494 0.0494; neighbours 4 S at 2.32–2.37 Å
H ×12 at 0.0250 0.2332 0.6508; neighbours 1 O at 0.97 Å
H ×12 at 0.0297 0.3122 0.9238; neighbours 1 O at 0.97 Å
H ×12 at 0.0457 0.1518 0.7578; neighbours 1 O at 0.97 Å
H ×12 at 0.0643 0.2580 0.2804; neighbours 1 O at 0.98 Å
H ×12 at 0.0938 0.3243 0.3975; neighbours 1 O at 0.97 Å
H ×12 at 0.0792 0.8657 0.6416; neighbours 1 O at 0.98 Å
S ×4 at 0.0714 0.4286 0.5714; neighbours 1 Sb at 2.37 Å
S ×12 at 0.0749 0.6681 0.3381; neighbours 1 Sb at 2.32 Å, 1 Li at 2.87 Å
O ×12 at 0.0061 0.6637 0.8099; neighbours 2 H at 0.97 Å, 2 Li at 2.14–2.19 Å
O ×12 at 0.0277 0.8764 0.5731; neighbours 2 H at 0.97 Å, 2 Li at 2.00–2.12 Å
O ×12 at 0.1276 0.2735 0.3369; neighbours 2 H at 0.97 Å, 1 Li at 2.05 Å
Volume 361.3 Å³ per formula unit, formation energy -899 kcal/mol